## Crystal structure (calculated, ±0.03 eV/atom)

### KAgSnSe3
Space group P4cc (No. 103), 48 atoms in the conventional cell
Cell: a = 8.103 Å, c = 20.235 Å
K ×2; neighbours 8 Se at 3.32–3.52 Å
K ×2; neighbours 8 Se at 3.28–3.49 Å
K ×2; neighbours 8 Se at 3.37–3.55 Å
K ×2; neighbours 8 Se at 3.32–3.46 Å
Ag ×8; neighbours 3 Se at 2.49–3.34 Å
Sn ×4; neighbours 4 Se at 2.51–2.58 Å
Sn ×4; neighbours 4 Se at 2.50–2.58 Å
Se ×8; neighbours 2 Sn at 2.58 Å, 3 K at 3.32–3.52 Å
Se ×8; neighbours 1 Ag at 2.50 Å, 1 Sn at 2.51 Å, 3 K at 3.32–3.55 Å
Se ×8; neighbours 2 Ag at 2.49–3.34 Å, 1 Sn at 2.50 Å, 2 K at 3.28–3.37 Å
Volume 166.1 Å³ per formula unit, formation energy −0.696 eV/atom